## Crystal structures (computed, machine-learned potential, ±0.03 eV/atom)

Na3MgLaP2SO12
Space group Cc (No. 9), 80 atoms in the conventional cell
Cell: a = 16.145 Å, b = 8.896 Å, c = 8.977 Å, β = 121.39 °
Na ×4 at 0.1806 0.3970 0.0874
Na ×4 at 0.8145 0.4039 0.3518
Na ×4 at 0.1506 0.2076 0.3334
La ×4 at 0.9220 0.7560 0.3730
Mg ×4 at 0.1245 0.2560 0.6803
P ×4 at 0.0159 0.5357 0.7934
P ×4 at 0.1699 0.0730 0.0475
S ×4 at 0.8265 0.0501 0.4418
O ×4 at 0.0569 0.3817 0.7796
O ×4 at 0.9247 0.0474 0.4737
O ×4 at 0.1786 0.1085 0.8892
O ×4 at 0.9193 0.4999 0.2794
O ×4 at 0.0793 0.8506 0.5266
O ×4 at 0.8267 0.8969 0.0976
O ×4 at 0.0877 0.3920 0.4696
O ×4 at 0.1664 0.0973 0.5691
O ×4 at 0.7631 0.8502 0.7946
O ×4 at 0.0010 0.6414 0.6476
O ×4 at 0.7866 0.8955 0.3980
O ×4 at 0.7553 0.6410 0.2165
Volume 275.1 Å³ per formula unit, formation energy −2.649 eV/atom

---

NaMgLaS3O12
Space group P1 (No. 1), 36 atoms in the conventional cell
Cell: a = 8.254 Å, b = 8.592 Å, c = 8.732 Å, α = 63.72 °, β = 61.88 °, γ = 66.00 °
Na ×1 at 0.5224 0.4070 0.4962
Na ×1 at 0.0104 0.9220 0.0375
La ×1 at 0.0419 0.6979 0.6520
La ×1 at 0.4768 0.1349 0.1641
Mg ×1 at 0.9622 0.3719 0.3450
Mg ×1 at 0.4919 0.8388 0.8353
S ×1 at 0.2031 0.0146 0.5893
S ×1 at 0.2100 0.2425 0.9474
S ×1 at 0.2713 0.5829 0.2332
S ×1 at 0.7913 0.6966 0.0663
S ×1 at 0.7134 0.4611 0.7349
S ×1 at 0.8011 0.0281 0.4234
O ×1 at 0.0144 0.9828 0.7014
O ×1 at 0.1750 0.2925 0.1078
O ×1 at 0.0817 0.5645 0.2857
O ×1 at 0.7055 0.7173 0.9417
O ×1 at 0.5541 0.6158 0.7675
O ×1 at 0.7190 0.9243 0.6182
O ×1 at 0.9924 0.9177 0.3545
O ×1 at 0.9967 0.6706 0.9654
O ×1 at 0.8894 0.4895 0.7099
O ×1 at 0.3883 0.0940 0.9368
O ×1 at 0.4207 0.4279 0.1866
O ×1 at 0.1879 0.1968 0.4530
O ×1 at 0.8084 0.1985 0.4142
O ×1 at 0.7554 0.5422 0.2283
O ×1 at 0.7410 0.4350 0.5683
O ×1 at 0.0516 0.1892 0.9776
O ×1 at 0.2967 0.7476 0.0774
O ×1 at 0.3003 0.9955 0.7020
O ×1 at 0.3131 0.8868 0.4815
O ×1 at 0.2512 0.3962 0.7797
O ×1 at 0.2846 0.5996 0.3885
O ×1 at 0.7165 0.8614 0.1173
O ×1 at 0.6762 0.2968 0.8882
O ×1 at 0.6843 0.0593 0.3238
Volume 237.1 Å³ per formula unit, formation energy −2.289 eV/atom